## Crystal structures (computed, ±0.7 kcal/mol per atom)

### SbOF3
Space group P2_1/c (No. 14), 20 atoms in the conventional cell
Cell: a = 7.376 Å, b = 4.729 Å, c = 9.946 Å, β = 128.31 °
Sb ×4 at 0.3515 0.0268 0.3144; neighbours 4 F at 1.84–2.14 Å, 2 O at 1.93 Å
O ×4 at 0.3817 0.7113 0.9858; neighbours 2 Sb at 1.93 Å
F ×4 at 0.1281 0.2155 0.7618; neighbours 1 Sb at 1.85 Å
F ×4 at 0.1521 0.8048 0.1254; neighbours 1 Sb at 1.84 Å
F ×4 at 0.4065 0.2579 0.1755; neighbours 2 Sb at 1.99–2.14 Å
Volume 68.1 Å³ per formula unit, formation energy -236 kcal/mol

### SbO2F
Space group C2/c (No. 15), 16 atoms in the conventional cell
Cell: a = 8.986 Å, b = 4.820 Å, c = 5.216 Å, β = 120.80 °
Sb ×4 at 0.2500 0.2500 0.5000; neighbours 4 O at 1.91 Å, 2 F at 2.05 Å
O ×8 at 0.1836 0.0730 0.7532; neighbours 2 Sb at 1.91 Å
F ×4 at 0.5000 0.8892 0.2500; neighbours 2 Sb at 2.05 Å
Volume 48.5 Å³ per formula unit, formation energy -158 kcal/mol


## Crystal structure (±0.03 eV/atom)

### SbOF3
Space group Immm (No. 71), 10 atoms in the conventional cell
Cell: a = 3.726 Å, b = 4.033 Å, c = 8.332 Å
Sb ×2 at 0.0000 0.0000 0.0000
O ×2 at 0.0000 0.5000 0.5000
F ×4 at 0.0000 0.0000 0.7778
F ×2 at 0.0000 0.5000 0.0000
Volume 62.6 Å³ per formula unit, formation energy -2.057 eV/atom